Crystal structures (computed, ±0.07 eV/atom)

### YUAs2
Space group P4/mmm (No. 123), 4 atoms in the conventional cell
Cell: a = 4.090 Å, c = 5.772 Å
Y ×1 at 0.5000 0.5000 0.0000
U ×1 at 0.0000 0.0000 0.5000
As ×1 at 0.0000 0.0000 0.0000
As ×1 at 0.5000 0.5000 0.5000
Volume 96.6 Å³ per formula unit, formation energy -1.484 eV/atom
Same arrangement of atoms: YTmTe2, TbErTe2

---

### TiPd2
Space group Immm (No. 71), 6 atoms in the conventional cell
Cell: a = 3.039 Å, b = 3.440 Å, c = 8.547 Å
Ti ×2 at 0.0000 0.5000 0.0000
Pd ×4 at 0.0000 0.5000 0.6596
Volume 44.7 Å³ per formula unit, formation energy -0.660 eV/atom

---

### SrSbP2O8
Space group P-1 (No. 2), 24 atoms in the conventional cell
Cell: a = 6.117 Å, b = 6.822 Å, c = 8.744 Å, α = 96.91 °, β = 106.26 °, γ = 103.65 °
Sr ×2 at 0.6921 0.3051 0.0332
Sb ×2 at 0.3494 0.1267 0.4579
P ×2 at 0.1674 0.1329 0.7770
P ×2 at 0.7088 0.5752 0.7126
O ×2 at 0.7323 0.9762 0.0927
O ×2 at 0.2885 0.3600 0.8254
O ×2 at 0.1107 0.9131 0.2715
O ×2 at 0.4701 0.2895 0.2978
O ×2 at 0.1589 0.3232 0.4011
O ×2 at 0.1361 0.4119 0.1194
O ×2 at 0.2067 0.0343 0.6182
O ×2 at 0.5877 0.3467 0.6379
Volume 166.8 Å³ per formula unit, formation energy -2.450 eV/atom

Crystal structures (±0.05 eV/atom)

### TlMgNbO3
Space group Pm (No. 6), 6 atoms in the conventional cell
Cell: a = 3.892 Å, b = 3.577 Å, c = 6.956 Å, β = 94.04 °
Mg ×1 at 0.0229 0.0000 0.4097
Nb ×1 at 0.5592 0.5000 0.6563
Tl ×1 at 0.9242 0.0000 0.9935
O ×1 at 0.4126 0.5000 0.8956
O ×1 at 0.5305 0.0000 0.5059
O ×1 at 0.0505 0.5000 0.5390
Volume 96.6 Å³ per formula unit, formation energy -1.968 eV/atom

---

### NdMo2Fe10
Space group Immm (No. 71), 26 atoms in the conventional cell
Cell: a = 4.776 Å, b = 8.600 Å, c = 8.629 Å
Nd ×2 at 0.0000 0.5000 0.0000
Fe ×8 at 0.7500 0.7500 0.2500
Fe ×4 at 0.5000 0.7169 0.0000
Fe ×4 at 0.0000 0.0000 0.2701
Fe ×4 at 0.0000 0.1423 0.0000
Mo ×4 at 0.5000 0.0000 0.8601
Volume 177.2 Å³ per formula unit, formation energy 0.052 eV/atom

---

### VOF
Space group P2_1 (No. 4), 18 atoms in the conventional cell
Cell: a = 4.605 Å, b = 4.622 Å, c = 9.159 Å, β = 90.22 °
V ×2 at 0.7782 0.0363 0.9166
V ×2 at 0.7225 0.9777 0.2487
V ×2 at 0.7140 0.9856 0.5831
O ×2 at 0.5560 0.1851 0.4155
O ×2 at 0.5623 0.1908 0.7519
O ×2 at 0.0628 0.3280 0.9170
F ×2 at 0.5401 0.2150 0.0830
F ×2 at 0.0373 0.3042 0.2509
F ×2 at 0.0568 0.2772 0.5834
Volume 32.5 Å³ per formula unit, formation energy -2.824 eV/atom